# Crystal structures (calculated, ±3 kJ/mol per atom)

### Bi2O3
Space group Cm (No. 8), 10 atoms in the conventional cell
Cell: a = 7.656 Å, b = 3.459 Å, c = 7.175 Å, β = 118.28 °
Bi ×2; neighbours 5 O at 2.11–2.77 Å
Bi ×2; neighbours 5 O at 2.15–2.64 Å
O ×2; neighbours 3 Bi at 2.19–2.51 Å
O ×2; neighbours 3 Bi at 2.16–2.64 Å
O ×2; neighbours 4 Bi at 2.11–2.77 Å
Volume 83.7 Å³ per formula unit, formation energy -498 kJ/mol

---

### CeSe2
Space group C2/m (No. 12), 6 atoms in the conventional cell
Cell: a = 7.234 Å, b = 4.177 Å, c = 16.000 Å, β = 98.31 °
Ce ×2; neighbours 6 Se at 2.83 Å
Se ×4; neighbours 3 Ce at 2.83 Å
Volume 239.2 Å³ per formula unit, formation energy -451 kJ/mol

---

# Crystal structures (±1.2 kcal/mol per atom)

### Gd3ReO8
Space group P2_1/c (No. 14), 48 atoms in the conventional cell
Cell: a = 7.248 Å, b = 6.021 Å, c = 14.487 Å, β = 111.17 °
Gd ×4 at 0.8408 0.7036 0.5543
Gd ×4 at 0.0979 0.2573 0.2007
Gd ×4 at 0.3940 0.8106 0.3324
Re ×4 at 0.6778 0.2544 0.4107
O ×4 at 0.1468 0.0254 0.3417
O ×4 at 0.8125 0.0257 0.1730
O ×4 at 0.5232 0.3027 0.9804
O ×4 at 0.6221 0.9484 0.9109
O ×4 at 0.7512 0.9559 0.4045
O ×4 at 0.4681 0.2019 0.2880
O ×4 at 0.9120 0.3038 0.5197
O ×4 at 0.8315 0.3505 0.3309
Volume 147.4 Å³ per formula unit, formation energy -852 kcal/mol

### Ho5NiBi2
Space group Pnma (No. 62), 32 atoms in the conventional cell
Cell: a = 12.028 Å, b = 8.875 Å, c = 7.849 Å
Ho ×4 at 0.7064 0.2500 0.8446
Ho ×4 at 0.8051 0.2500 0.3794
Ho ×4 at 0.9989 0.2500 0.9505
Ho ×8 at 0.9355 0.5438 0.6794
Ni ×4 at 0.9863 0.2500 0.5811
Bi ×8 at 0.6727 0.9900 0.5738
Volume 209.4 Å³ per formula unit, formation energy -131 kcal/mol

### CsHO
Space group Cmc2_1 (No. 36), 12 atoms in the conventional cell
Cell: a = 4.279 Å, b = 11.297 Å, c = 4.457 Å
Cs ×4 at 0.0000 0.1388 0.7349
H ×4 at 0.0000 0.4651 0.6096
O ×4 at 0.0000 0.4052 0.7651
Volume 53.9 Å³ per formula unit, formation energy -103 kcal/mol

### Li2Ca2Si5O13
Space group P-1 (No. 2), 44 atoms in the conventional cell
Cell: a = 7.476 Å, b = 7.718 Å, c = 10.163 Å, α = 83.17 °, β = 68.82 °, γ = 75.85 °
Li ×2 at 0.1628 0.4059 0.7475
Li ×2 at 0.1783 0.0767 0.8704
Ca ×2 at 0.4520 0.8569 0.3913
Ca ×2 at 0.9757 0.8339 0.3946
Si ×2 at 0.7345 0.2336 0.2651
Si ×2 at 0.6350 0.6989 0.0397
Si ×2 at 0.7826 0.3083 0.9608
Si ×2 at 0.6850 0.5486 0.5915
Si ×2 at 0.8530 0.7699 0.7367
O ×2 at 0.2934 0.1778 0.1038
O ×2 at 0.7815 0.5027 0.0059
O ×2 at 0.0750 0.6918 0.7436
O ×2 at 0.2996 0.9419 0.6368
O ×2 at 0.7470 0.3382 0.5737
O ×2 at 0.7788 0.1763 0.1027
O ×2 at 0.6528 0.7755 0.1709
O ×2 at 0.0274 0.7654 0.1681
O ×2 at 0.8411 0.9401 0.6315
O ×2 at 0.4137 0.6836 0.0704
O ×2 at 0.1951 0.3979 0.3159
O ×2 at 0.4492 0.5994 0.6894
O ×2 at 0.2779 0.3281 0.5512
Volume 264.9 Å³ per formula unit, formation energy -1623 kcal/mol